Relaxed crystal structures (computed, machine-learned potential, ±0.05 eV/atom)

PtSn2
Space group Fm-3m (No. 225), 12 atoms in the conventional cell
Cell: a = 6.407 Å
Sn ×8 at 0.2500 0.7500 0.7500; neighbours 4 Pt at 2.77 Å, 6 Sn at 3.20 Å
Pt ×4 at 0.0000 0.0000 0.0000; neighbours 8 Sn at 2.77 Å
Volume 65.8 Å³ per formula unit, formation energy -0.451 eV/atom
Same arrangement of atoms: Na2C, Rh2P, Li2C, Ca2Si

CdZrH10C6O17
Space group P2_1/c (No. 14), 140 atoms in the conventional cell
Cell: a = 8.759 Å, b = 16.376 Å, c = 9.975 Å, β = 105.31 °
Zr ×4 at 0.3031 0.4049 0.1090; neighbours 8 O at 2.17–2.22 Å
Cd ×4 at 0.9406 0.3803 0.5231; neighbours 8 O at 2.29–2.59 Å
H ×4 at 0.6162 0.4419 0.9848; neighbours 1 O at 0.98 Å
H ×4 at 0.6107 0.4337 0.8239; neighbours 1 O at 1.00 Å
H ×4 at 0.9229 0.1982 0.5027; neighbours 1 O at 0.98 Å
H ×4 at 0.8470 0.2192 0.6212; neighbours 1 O at 0.97 Å
H ×4 at 0.2600 0.2471 0.0062; neighbours 1 O at 0.98 Å
H ×4 at 0.4254 0.2749 0.9831; neighbours 1 O at 1.00 Å
H ×4 at 0.5256 0.2932 0.7978; neighbours 1 O at 0.97 Å
H ×4 at 0.6526 0.2638 0.9274; neighbours 1 O at 0.97 Å
H ×4 at 0.4300 0.6031 0.3901; neighbours 1 O at 0.98 Å
H ×4 at 0.5892 0.6017 0.3443; neighbours 1 O at 0.97 Å
C ×4 at 0.8938 0.5608 0.6943; neighbours 2 O at 1.24–1.26 Å, 1 C at 1.54 Å
C ×4 at 0.8610 0.6531 0.6805; neighbours 2 O at 1.24–1.26 Å, 1 C at 1.54 Å
C ×4 at 0.1991 0.4045 0.7954; neighbours 2 O at 1.23–1.27 Å, 1 C at 1.54 Å
C ×4 at 0.0512 0.3763 0.8384; neighbours 2 O at 1.23–1.28 Å, 1 C at 1.54 Å
C ×4 at 0.3423 0.8867 0.2599; neighbours 2 O at 1.23–1.28 Å, 1 C at 1.53 Å
C ×4 at 0.5890 0.4092 0.3616; neighbours 2 O at 1.24–1.26 Å, 1 C at 1.53 Å
O ×4 at 0.9535 0.5264 0.6099; neighbours 1 C at 1.24 Å, 2 Cd at 2.37–2.54 Å
O ×4 at 0.1473 0.4722 0.2066; neighbours 1 C at 1.26 Å, 1 Zr at 2.17 Å
O ×4 at 0.2052 0.3177 0.2321; neighbours 1 C at 1.26 Å, 1 Zr at 2.20 Å
O ×4 at 0.1029 0.3083 0.4138; neighbours 1 C at 1.24 Å, 1 Cd at 2.33 Å
O ×4 at 0.6866 0.9268 0.6039; neighbours 1 C at 1.27 Å, 1 Zr at 2.18 Å
O ×4 at 0.8004 0.9027 0.8282; neighbours 1 C at 1.23 Å, 1 Cd at 2.39 Å
O ×4 at 0.0700 0.3762 0.9700; neighbours 1 C at 1.28 Å, 1 Zr at 2.19 Å
O ×4 at 0.0678 0.8546 0.7500; neighbours 1 C at 1.23 Å, 1 Cd at 2.32 Å
O ×4 at 0.4424 0.8946 0.3786; neighbours 1 C at 1.28 Å, 1 Zr at 2.21 Å
O ×4 at 0.7951 0.3632 0.2628; neighbours 1 C at 1.23 Å, 1 Cd at 2.59 Å
O ×4 at 0.6773 0.4118 0.4815; neighbours 1 C at 1.24 Å, 1 Cd at 2.29 Å
O ×4 at 0.5576 0.5760 0.6732; neighbours 1 C at 1.26 Å, 1 Zr at 2.22 Å
O ×4 at 0.6554 0.4657 0.9104; neighbours 2 H at 0.98–1.00 Å, 1 Zr at 2.17 Å
O ×4 at 0.8564 0.2387 0.5319; neighbours 2 H at 0.97 Å, 1 Cd at 2.44 Å
O ×4 at 0.3524 0.2817 0.0439; neighbours 2 H at 0.98–1.00 Å, 1 Zr at 2.20 Å
O ×4 at 0.5413 0.2576 0.8781; neighbours 2 H at 0.97 Å
O ×4 at 0.4777 0.6158 0.3145; neighbours 2 H at 0.97 Å
Volume 345.0 Å³ per formula unit, formation energy -1.423 eV/atom

Mg14YTiO16
Space group Pmmm (No. 47), 32 atoms in the conventional cell
Cell: a = 4.290 Å, b = 8.537 Å, c = 8.597 Å
Y ×1 at 0.0000 0.0000 0.0000; neighbours 6 O at 2.15–2.23 Å
Mg ×1 at 0.0000 0.5000 0.0000; neighbours 6 O at 2.04–2.15 Å
Mg ×1 at 0.0000 0.5000 0.5000; neighbours 6 O at 2.01–2.16 Å
Mg ×2 at 0.5000 0.0000 0.2637; neighbours 6 O at 2.03–2.27 Å
Mg ×2 at 0.5000 0.5000 0.2529; neighbours 6 O at 2.12–2.17 Å
Mg ×2 at 0.5000 0.2625 0.0000; neighbours 6 O at 2.03–2.24 Å
Mg ×2 at 0.5000 0.2519 0.5000; neighbours 6 O at 2.12–2.16 Å
Mg ×4 at 0.0000 0.2563 0.2586; neighbours 6 O at 2.08–2.22 Å
Ti ×1 at 0.0000 0.0000 0.5000; neighbours 6 O at 2.14–2.26 Å
O ×2 at 0.0000 0.2615 0.0000; neighbours 5 Mg at 2.04–2.22 Å, 1 Y at 2.23 Å
O ×2 at 0.0000 0.2644 0.5000; neighbours 5 Mg at 2.01–2.15 Å, 1 Ti at 2.26 Å
O ×4 at 0.5000 0.2500 0.2490; neighbours 6 Mg at 2.13–2.16 Å
O ×1 at 0.5000 0.0000 0.0000; neighbours 2 Y at 2.15 Å, 4 Mg at 2.24–2.27 Å
O ×1 at 0.5000 0.0000 0.5000; neighbours 4 Mg at 2.03–2.15 Å, 2 Ti at 2.15 Å
O ×1 at 0.5000 0.5000 0.0000; neighbours 6 Mg at 2.03–2.17 Å
O ×1 at 0.5000 0.5000 0.5000; neighbours 6 Mg at 2.12–2.15 Å
O ×2 at 0.0000 0.0000 0.2509; neighbours 1 Ti at 2.14 Å, 4 Mg at 2.15–2.19 Å, 1 Y at 2.16 Å
O ×2 at 0.0000 0.5000 0.2491; neighbours 6 Mg at 2.08–2.16 Å
Volume 314.9 Å³ per formula unit, formation energy -2.965 eV/atom

CoNiCr4S8
Space group F-43m (No. 216), 56 atoms in the conventional cell
Cell: a = 9.870 Å
Cr ×16 at 0.8746 0.3746 0.3746; neighbours 6 S at 2.39 Å
Co ×4 at 0.2500 0.7500 0.7500; neighbours 4 S at 2.28 Å
Ni ×4 at 0.5000 0.5000 0.5000; neighbours 4 S at 2.27 Å
S ×16 at 0.1166 0.6166 0.6166; neighbours 1 Co at 2.28 Å, 3 Cr at 2.39 Å
S ×16 at 0.6325 0.6325 0.6325; neighbours 1 Ni at 2.27 Å, 3 Cr at 2.39 Å
Volume 240.4 Å³ per formula unit, formation energy -0.800 eV/atom
Same arrangement of atoms: CuAlCr4S8, AgCdCr4Se8, CuNiCr4Se8, ZnCdCr4S8

Ba6La2Fe4O15
Space group Cc (No. 9), 108 atoms in the conventional cell
Cell: a = 11.905 Å, b = 20.400 Å, c = 7.069 Å, β = 90.32 °
Ba ×4 at 0.9995 0.3331 0.0247; neighbours 12 O at 2.70–3.42 Å
Ba ×4 at 0.7586 0.5902 0.8306; neighbours 10 O at 2.74–3.35 Å
Ba ×4 at 0.2340 0.5846 0.8379; neighbours 9 O at 2.74–3.25 Å
Ba ×4 at 0.0083 0.8261 0.8412; neighbours 10 O at 2.81–3.49 Å
Ba ×4 at 0.2197 0.7348 0.1751; neighbours 8 O at 2.54–2.87 Å
Ba ×4 at 0.9989 0.9977 0.4965; neighbours 6 O at 2.56–2.81 Å
La ×4 at 0.7852 0.7418 0.1727; neighbours 8 O at 2.41–2.69 Å
La ×4 at 0.9945 0.5218 0.1706; neighbours 8 O at 2.38–2.69 Å
Fe ×4 at 0.0068 0.1773 0.8360; neighbours 4 O at 1.84–1.92 Å
Fe ×4 at 0.2296 0.4144 0.8434; neighbours 4 O at 1.84–1.92 Å
Fe ×4 at 0.7655 0.4109 0.8313; neighbours 4 O at 1.84–1.91 Å
Fe ×4 at 0.0009 0.6659 0.9803; neighbours 6 O at 1.91–2.16 Å
O ×4 at 0.3435 0.4628 0.7367; neighbours 1 Fe at 1.84 Å, 5 Ba at 2.62–3.49 Å
O ×4 at 0.6350 0.4460 0.7358; neighbours 1 Fe at 1.84 Å, 5 Ba at 2.56–3.35 Å
O ×4 at 0.0324 0.0981 0.7162; neighbours 1 Fe at 1.85 Å, 4 Ba at 2.60–3.08 Å
O ×4 at 0.9949 0.7486 0.1696; neighbours 2 Fe at 1.92–2.15 Å, 1 La at 2.50 Å, 3 Ba at 2.69–3.01 Å
O ×4 at 0.8725 0.6222 0.1555; neighbours 2 Fe at 1.91–2.16 Å, 2 La at 2.51–2.66 Å, 2 Ba at 2.74–3.14 Å
O ×4 at 0.1207 0.6183 0.1657; neighbours 2 Fe at 1.92–2.16 Å, 1 La at 2.48 Å, 3 Ba at 2.65–3.09 Å
O ×4 at 0.8703 0.8148 0.4559; neighbours 1 Fe at 1.84 Å, 4 Ba at 2.58–3.42 Å, 1 La at 2.69 Å
O ×4 at 0.8562 0.5307 0.4697; neighbours 1 Fe at 1.88 Å, 2 La at 2.42–2.69 Å, 3 Ba at 2.90–3.28 Å
O ×4 at 0.2764 0.6562 0.4928; neighbours 1 Fe at 1.87 Å, 1 La at 2.44 Å, 4 Ba at 2.84–3.31 Å
O ×4 at 0.7420 0.6673 0.4564; neighbours 1 Fe at 1.85 Å, 4 Ba at 2.54–3.10 Å, 1 La at 2.57 Å
O ×4 at 0.1279 0.8012 0.4964; neighbours 1 Fe at 1.88 Å, 1 La at 2.41 Å, 4 Ba at 2.87–3.14 Å
O ×4 at 0.1275 0.5334 0.4772; neighbours 1 Fe at 1.88 Å, 2 La at 2.38–2.69 Å, 3 Ba at 2.90–3.14 Å
O ×4 at 0.9975 0.4171 0.3339; neighbours 1 Fe at 1.98 Å, 2 La at 2.43–2.69 Å, 3 Ba at 2.78–2.85 Å
O ×4 at 0.8808 0.2927 0.3446; neighbours 1 Fe at 1.91 Å, 4 Ba at 2.55–2.86 Å, 1 La at 2.68 Å
O ×4 at 0.1208 0.2949 0.3286; neighbours 1 Fe at 1.96 Å, 1 La at 2.50 Å, 4 Ba at 2.70–2.81 Å
Volume 429.2 Å³ per formula unit, formation energy -2.741 eV/atom

BaGa2B2O7
Space group Cmcm (No. 63), 48 atoms in the conventional cell
Cell: a = 11.671 Å, b = 8.682 Å, c = 5.768 Å
Ba ×4 at 0.5000 0.3056 0.2500; neighbours 10 O at 2.71–3.51 Å
Ga ×8 at 0.7913 0.0817 0.2500; neighbours 4 O at 1.83–1.87 Å
B ×8 at 0.3887 0.1058 0.7500; neighbours 3 O at 1.35–1.40 Å
O ×8 at 0.8664 0.0000 0.5000; neighbours 2 Ga at 1.83 Å, 2 Ba at 2.71 Å
O ×4 at 0.5000 0.8333 0.2500; neighbours 2 B at 1.40 Å, 2 Ba at 3.13 Å
O ×8 at 0.6332 0.0486 0.2500; neighbours 1 B at 1.37 Å, 1 Ga at 1.87 Å, 1 Ba at 2.72 Å
O ×8 at 0.6993 0.2070 0.7500; neighbours 1 B at 1.35 Å, 1 Ga at 1.84 Å, 1 Ba at 3.51 Å
Volume 146.1 Å³ per formula unit, formation energy -2.721 eV/atom

* * *

Relaxed crystal structure (±0.7 kcal/mol per atom)

### CePrO2
Space group I4_1/amd (No. 141), 16 atoms in the conventional cell
Cell: a = 4.999 Å, c = 9.997 Å
Ce ×4; neighbours 6 O at 2.50 Å
Pr ×4; neighbours 6 O at 2.49 Å
O ×8; neighbours 3 Pr at 2.49 Å, 3 Ce at 2.50 Å
Volume 62.5 Å³ per formula unit, formation energy -286 kcal/mol
Same arrangement of atoms: ScUS2, Sm2AsSe, ScAlN2, LiCrO2